Crystal structures (computed, ±0.07 eV per atom)

### Pb2Sm2O7
Space group P2_1/c (No. 14), 44 atoms in the conventional cell
Cell: a = 7.305 Å, b = 6.904 Å, c = 12.782 Å, β = 103.01 °
Sm ×4 at 0.4683 0.4073 0.1481; neighbours 7 O at 2.29–2.48 Å
Sm ×4 at 0.2883 0.1813 0.8890; neighbours 8 O at 2.28–2.99 Å
Pb ×4 at 0.8003 0.4120 0.3930; neighbours 6 O at 2.10–2.42 Å
Pb ×4 at 0.0592 0.6142 0.8905; neighbours 6 O at 2.03–2.40 Å
O ×4 at 0.0021 0.1869 0.4368; neighbours 3 Pb at 2.13–2.40 Å, 1 Sm at 2.48 Å
O ×4 at 0.4496 0.7433 0.1750; neighbours 1 Pb at 2.17 Å, 3 Sm at 2.31–2.48 Å
O ×4 at 0.6005 0.6078 0.4286; neighbours 1 Pb at 2.11 Å, 3 Sm at 2.30–2.99 Å
O ×4 at 0.2111 0.5245 0.7690; neighbours 2 Pb at 2.10–2.19 Å, 2 Sm at 2.39–2.81 Å
O ×4 at 0.1990 0.1116 0.7103; neighbours 1 Pb at 2.03 Å, 2 Sm at 2.28 Å
O ×4 at 0.3229 0.5074 0.9710; neighbours 1 Pb at 2.10 Å, 3 Sm at 2.38–2.47 Å
O ×4 at 0.0987 0.9200 0.9206; neighbours 3 Pb at 2.15–2.42 Å, 1 Sm at 2.36 Å
Volume 157.0 Å³ per formula unit, formation energy -24.41 eV per formula unit

---

### TlBa2Co2YO7
Space group Pmc2_1 (No. 26), 26 atoms in the conventional cell
Cell: a = 12.127 Å, b = 5.567 Å, c = 5.557 Å
Ba ×4 at 0.7900 0.7472 0.5042; neighbours 9 O at 2.60–2.92 Å
Y ×2 at 0.5000 0.7486 0.5041; neighbours 8 O at 2.41–2.43 Å
Tl ×2 at 0.0000 0.7920 0.0363; neighbours 4 O at 2.11–2.24 Å
Co ×4 at 0.6403 0.2494 0.5041; neighbours 5 O at 1.98–2.29 Å
O ×2 at 0.0000 0.8171 0.4392; neighbours 2 Tl at 2.24 Å, 2 Ba at 2.60 Å
O ×4 at 0.8287 0.7356 0.9934; neighbours 1 Tl at 2.11 Å, 1 Co at 2.29 Å, 4 Ba at 2.73–2.92 Å
O ×4 at 0.6169 0.9998 0.2540; neighbours 2 Co at 1.98 Å, 2 Y at 2.43 Å, 2 Ba at 2.88 Å
O ×4 at 0.6161 0.4992 0.7545; neighbours 2 Co at 1.99 Å, 2 Y at 2.41 Å, 2 Ba at 2.87 Å
Volume 187.6 Å³ per formula unit, formation energy -28.90 eV per formula unit

---

### Hf6CoSb2
Space group P-62m (No. 189), 9 atoms in the conventional cell
Cell: a = 7.660 Å, c = 3.567 Å
Hf ×3 at 0.2415 0.0000 0.5000; neighbours 2 Co at 2.57 Å, 2 Sb at 2.97 Å, 10 Hf at 3.20–3.57 Å
Hf ×3 at 0.6009 0.0000 0.0000; neighbours 4 Sb at 2.94 Å, 1 Co at 3.06 Å, 12 Hf at 3.21–4.06 Å
Co ×1 at 0.0000 0.0000 0.0000; neighbours 9 Hf at 2.57–3.06 Å
Sb ×2 at 0.3333 0.6667 0.5000; neighbours 9 Hf at 2.94–2.97 Å
Volume 181.3 Å³ per formula unit, formation energy -5.39 eV per formula unit
Same arrangement of atoms: Ho6RhBi2, Zr6NiTe2, Sc6IrTe2, Zr6NiSn2

---

### Nd3Np
Space group P6_3/mmc (No. 194), 8 atoms in the conventional cell
Cell: a = 7.111 Å, c = 5.722 Å
Nd ×6 at 0.1697 0.3394 0.2500; neighbours 12 Nd at 3.49–4.97 Å, 4 Np at 3.50–3.56 Å
Np ×2 at 0.3333 0.6667 0.7500; neighbours 12 Nd at 3.50–3.56 Å
Volume 125.3 Å³ per formula unit, formation energy 0.73 eV per formula unit
Same arrangement of atoms: Yb3W, Zr3Al

---

### Ba2CdGe
Space group Amm2 (No. 38), 8 atoms in the conventional cell
Cell: a = 3.952 Å, b = 8.624 Å, c = 7.692 Å
Ba ×4 at 0.0000 0.2133 0.1213; neighbours 4 Cd at 3.46–3.65 Å, 4 Ge at 3.50–3.58 Å, 6 Ba at 3.68–4.95 Å
Cd ×2 at 0.5000 0.5000 0.9407; neighbours 1 Ge at 2.89 Å, 8 Ba at 3.46–3.65 Å
Ge ×2 at 0.5000 0.5000 0.3166; neighbours 1 Cd at 2.89 Å, 8 Ba at 3.50–3.58 Å
Volume 131.1 Å³ per formula unit, formation energy -1.68 eV per formula unit

---

### CdPS3
Space group C2/m (No. 12), 20 atoms in the conventional cell
Cell: a = 6.183 Å, b = 10.710 Å, c = 6.811 Å, β = 107.23 °
Cd ×4 at 0.5000 0.1677 0.5000; neighbours 6 S at 2.70–2.72 Å
P ×4 at 0.0553 0.0000 0.6705; neighbours 3 S at 2.03 Å, 1 P at 2.22 Å
S ×8 at 0.7410 0.3427 0.7595; neighbours 1 P at 2.03 Å, 2 Cd at 2.70–2.72 Å
S ×4 at 0.7325 0.5000 0.2442; neighbours 1 P at 2.03 Å, 2 Cd at 2.70 Å
Volume 107.7 Å³ per formula unit, formation energy -2.72 eV per formula unit